Mg14CdCuO16 polymorphs (computed, ±20 kJ/mol)

1) Pmmm, 303.0 Å³ per formula unit, relative energy 0.0 kJ/mol
   Mg: 6 O at 2.02–2.18 Å
   Cd: 6 O at 2.11–2.26 Å
   Cu: 6 O at 1.94–2.24 Å
   O: 4 to 6 Mg at 2.02–2.18 Å, 0 to 2 Cu at 1.94–2.24 Å, 0 to 2 Cd at 2.11–2.26 Å

2) Pmmm, 303.1 Å³ per formula unit, relative energy 19.2 kJ/mol
   Mg: 6 O at 1.99–2.18 Å
   Cd: 6 O at 2.12–2.27 Å
   Cu: 6 O at 2.03–2.19 Å
   O: 4 to 6 Mg at 1.99–2.18 Å, 0 to 2 Cu at 2.03–2.19 Å, 0 to 2 Cd at 2.12–2.27 Å


Mg14CdFeO16 polymorphs

a) P4/mmm, 304.4 Å³ per formula unit, relative energy 0.7 kJ/mol
   Mg: 6 O at 2.00–2.16 Å
   Cd: 6 O at 2.12–2.24 Å
   Fe: 6 O at 2.12 Å
   O: 4 to 6 Mg at 2.00–2.16 Å, 0 to 2 Fe at 2.12 Å, 0 to 2 Cd at 2.12–2.24 Å

b) Pmmm, 304.9 Å³ per formula unit, relative energy 0.0 kJ/mol
   Mg: 6 O at 2.00–2.17 Å
   Cd: 6 O at 2.12–2.24 Å
   Fe: 6 O at 2.00–2.19 Å
   O: 4 to 6 Mg at 2.00–2.17 Å, 0 to 2 Fe at 2.00–2.19 Å, 0 to 2 Cd at 2.12–2.24 Å


Mg14CdHfO16 polymorphs (±5 kcal/mol)

1) Pmmm, 319.8 Å³ per formula unit, relative energy 2.1 kcal/mol; a = 4.293 Å, b = 8.626 Å, c = 8.635 Å
   Hf: 6 O at 2.03–2.24 Å
   Mg: 6 O at 1.97–2.25 Å
   Cd: 6 O at 2.15–2.34 Å
   O: 4 to 6 Mg at 1.97–2.25 Å, 0 to 2 Cd at 2.15–2.34 Å, 0 to 2 Hf at 2.03–2.24 Å
2) P4/mmm, 315.9 Å³ per formula unit, relative energy 0.0 kcal/mol; a = 8.582 Å, c = 4.289 Å
   Hf: 6 O at 2.14–2.18 Å
   Mg: 6 O at 2.00–2.20 Å
   Cd: 6 O at 2.14–2.29 Å
   O: 4 to 6 Mg at 2.00–2.20 Å, 0 to 2 Cd at 2.14–2.29 Å, 0 to 2 Hf at 2.14–2.18 Å